Lowest-energy products of mixtures of solids, 0 K (calculated, machine-learned potential)

RhF3 + La → Rh + LaF3   −1091 ± 10 kJ/mol
AsF3 + PdF2 → Pd + AsF5   −46 ± 13 kJ/mol
SiCl4 + 2 Mg → Si + 2 MgCl2   −573 ± 13 kJ/mol

3 CoI2 + 2 Ce ⟶ 3 Co + 2 CeI3   -10.90 ± 0.2 eV
HoF3 + Re: no products of lower energy found
NdF3 + HgF2: no products of lower energy found
3 CoO + 2 Tb ⟶ 3 Co + Tb2O3   -12.05 ± 0.16 eV
9 CeF4 + 12 Sm ⟶ 5 Ce + 4 CeF3 + 12 SmF2   -40.10 ± 0.8 eV
NaI + HfI4: no products of lower energy found

Hg2F2 + 2 Tl → 2 Hg + 2 TlF   −1.70 ± 0.12 eV
2 IrI3 + 3 Pb → 2 Ir + 3 PbI2   −4.00 ± 0.2 eV
Er2Te3 + SnTe: no products of lower energy found
Sm2Te3 + Pr → PrTe + 2 SmTe   −2.56 ± 0.2 eV
EuBr3 + 3 Cs → Eu + 3 CsBr   −4.83 ± 0.14 eV
PtI2 + Hg2I2 → Pt + 2 HgI2   −0.64 ± 0.14 eV